# Relaxed crystal structure (calculated, ±0.03 eV/atom)

### YSbO4
Space group P-1 (No. 2), 24 atoms in the conventional cell
Cell: a = 5.325 Å, b = 7.431 Å, c = 7.531 Å, α = 81.13 °, β = 88.14 °, γ = 89.74 °
Y ×2 at 0.7347 0.6107 0.1352; neighbours 8 O at 2.24–2.63 Å
Y ×2 at 0.7862 0.1066 0.1578; neighbours 8 O at 2.18–3.10 Å
Sb ×2 at 0.7621 0.1953 0.6637; neighbours 6 O at 1.92–2.00 Å
Sb ×2 at 0.2759 0.3073 0.3366; neighbours 6 O at 1.94–2.01 Å
O ×2 at 0.9122 0.6910 0.4355; neighbours 2 Sb at 1.96–2.00 Å, 1 Y at 2.63 Å
O ×2 at 0.3864 0.5594 0.3302; neighbours 2 Sb at 1.96–1.99 Å, 1 Y at 2.32 Å
O ×2 at 0.1313 0.0603 0.3338; neighbours 2 Sb at 1.98–2.00 Å, 1 Y at 2.29 Å
O ×2 at 0.5976 0.1952 0.4333; neighbours 2 Sb at 1.97–2.01 Å, 1 Y at 2.45 Å
O ×2 at 0.9625 0.1726 0.8843; neighbours 1 Sb at 1.99 Å, 3 Y at 2.22–2.52 Å
O ×2 at 0.4925 0.3251 0.1134; neighbours 1 Sb at 1.99 Å, 3 Y at 2.24–2.52 Å
O ×2 at 0.5273 0.8771 0.1839; neighbours 1 Sb at 1.92 Å, 3 Y at 2.18–3.10 Å
O ×2 at 0.0102 0.3802 0.1695; neighbours 1 Sb at 1.94 Å, 3 Y at 2.24–2.62 Å
Volume 73.6 Å³ per formula unit, formation energy -2.741 eV/atom